Crystal structure (computed, ±0.03 eV per atom)

### Ca2Al3O8
Space group I-43m (No. 217), 52 atoms in the conventional cell
Cell: a = 8.967 Å
Ca ×8 at 0.1735 0.1735 0.1735; neighbours 6 O at 2.26–2.57 Å
Al ×12 at 0.0000 0.5000 0.7500; neighbours 4 O at 1.75 Å
O ×24 at 0.9227 0.6450 0.6450; neighbours 2 Al at 1.75 Å, 1 Ca at 2.26 Å
O ×8 at 0.4166 0.4166 0.4166; neighbours 3 Ca at 2.57 Å
Volume 180.3 Å³ per formula unit, formation energy -36.95 eV per formula unit

* * *

Crystal structure (±1.2 kcal/mol per atom)

NdP2
Space group P2_1/c (No. 14), 12 atoms in the conventional cell
Cell: a = 3.991 Å, b = 6.481 Å, c = 10.015 Å, β = 105.89 °
Nd ×4 at 0.4191 0.8166 0.1407
P ×4 at 0.0367 0.6584 0.3352
P ×4 at 0.2004 0.3788 0.0473
Volume 62.3 Å³ per formula unit, formation energy −84 kcal/mol